## XLuHg2, X = Sm, Tb, Ho and Yb, space group Fm-3m (No. 225) (calculated, ±0.05 eV per atom)

compound,a (Å),volume per formula unit (Å³),energy of formation (eV per formula unit)
SmLuHg2,7.328,98.4,-2.49
TbLuHg2,7.272,96.1,-2.50
HoLuHg2,7.237,94.8,-2.55
YbLuHg2,7.276,96.3,-2.46

* * *

## Mg14QBi, Q = Ti, V, Cr, Mn, Fe and Zn, space group Amm2 (No. 38) (±5 kJ/mol per atom)

- Mg14TiBi: a 10.388 Å, b 6.235 Å, c 11.060 Å, shortest distance from Q 3.12 Å, formation energy 25 kJ/mol
- Mg14VBi: a 10.335 Å, b 6.272 Å, c 11.005 Å, shortest distance from Q 3.10 Å, formation energy 84 kJ/mol
- Mg14CrBi: a 10.321 Å, b 6.339 Å, c 10.978 Å, shortest distance from Q 3.11 Å, formation energy 65 kJ/mol
- Mg14MnBi: a 10.348 Å, b 6.351 Å, c 10.983 Å, shortest distance from Q 3.11 Å, formation energy 15 kJ/mol
- Mg14FeBi: a 10.203 Å, b 6.356 Å, c 10.889 Å, shortest distance from Q 3.04 Å, formation energy 89 kJ/mol
- Mg14ZnBi: a 10.241 Å, b 6.461 Å, c 10.902 Å, shortest distance from Q 3.06 Å, formation energy -15 kJ/mol

* * *

## Mg14RBi, R = Y, Zr, Nb, Mo and Cd, space group Amm2 (No. 38) (±0.05 eV/atom)

| compound | a (Å) | b (Å) | c (Å) | energy of formation (eV/atom) |
| --- | --- | --- | --- | --- |
| Mg14YBi | 10.528 | 6.327 | 11.341 | -0.060 |
| Mg14ZrBi | 10.441 | 6.253 | 11.143 | -0.013 |
| Mg14NbBi | 10.351 | 6.230 | 10.989 | 0.060 |
| Mg14MoBi | 10.250 | 6.250 | 10.888 | 0.101 |
| Mg14CdBi | 10.330 | 6.495 | 10.924 | -0.021 |

* * *

## Mg14ZBi, Z = Ti, Zr and Hf, space group Amm2 (No. 38)

compound  a (Å)   b (Å)  c (Å)   volume per formula unit (Å³)  Z–Bi distance (Å)  energy of formation (eV/atom)
Mg14TiBi  10.388  6.235  11.060  358.2                         3.12               0.016
Mg14ZrBi  10.441  6.253  11.143  363.8                         3.13               -0.013
Mg14HfBi  10.440  6.244  11.119  362.4                         3.12               0.011

* * *

## Mg14EBi, E = Cr, Mo and W, space group Amm2 (No. 38) (±0.05 eV per atom)

compound,a (Å),b (Å),c (Å),E–Mg distance (Å),energy of formation (eV per formula unit)
Mg14CrBi,10.321,6.339,10.978,3.11,0.67
Mg14MoBi,10.250,6.250,10.888,3.03,1.62
Mg14WBi,10.238,6.268,10.852,3.02,2.48

* * *

## GMg14Cd, G = Li, Na, K and Rb, space group P-6m2 (No. 187) (±5 kJ/mol per atom)

compound,a (Å),c (Å),volume per formula unit (Å³),G–Mg distance (Å),formation energy from the elements (kJ/mol)
LiMg14Cd,6.315,10.255,354.2,3.15,-30
NaMg14Cd,6.385,10.357,365.6,3.19,23
KMg14Cd,6.505,10.525,385.7,3.25,138
RbMg14Cd,6.538,10.632,393.5,3.27,199